Relaxed crystal structures (computed, ±5 kJ/mol per atom)

### Ba3Ti3N5
Space group P-1 (No. 2), 22 atoms in the conventional cell
Cell: a = 5.881 Å, b = 8.141 Å, c = 9.023 Å, α = 110.71 °, β = 100.16 °, γ = 101.80 °
Ba ×2 at 0.7709 0.4379 0.6037; neighbours 5 N at 2.75–2.91 Å
Ba ×2 at 0.6559 0.8342 0.9067; neighbours 7 N at 2.78–3.27 Å
Ba ×2 at 0.6923 0.6874 0.2482; neighbours 6 N at 2.65–3.70 Å
Ti ×2 at 0.8982 0.3152 0.9774; neighbours 4 N at 1.96–2.04 Å, 1 Ti at 2.85 Å
Ti ×2 at 0.6668 0.9947 0.6265; neighbours 4 N at 1.98–2.08 Å, 2 Ti at 2.77–2.80 Å
Ti ×2 at 0.0757 0.8806 0.6961; neighbours 4 N at 1.97–2.02 Å, 1 Ti at 2.80 Å
N ×2 at 0.9749 0.0982 0.8185; neighbours 3 Ti at 2.00–2.06 Å, 3 Ba at 2.65–2.98 Å
N ×2 at 0.7353 0.7551 0.5691; neighbours 2 Ti at 1.97 Å, 4 Ba at 2.70–3.02 Å
N ×2 at 0.7798 0.5079 0.9319; neighbours 2 Ti at 1.96–1.98 Å, 4 Ba at 2.77–2.97 Å
N ×2 at 0.2925 0.9348 0.5581; neighbours 3 Ti at 1.98–2.08 Å, 2 Ba at 2.77–2.92 Å
N ×2 at 0.1555 0.7495 0.8349; neighbours 2 Ti at 1.97–2.00 Å, 5 Ba at 2.78–3.70 Å
Volume 190.3 Å³ per formula unit, formation energy -1209 kJ/mol

---

### Ba2VN3
Space group Cmce (No. 64), 48 atoms in the conventional cell
Cell: a = 5.868 Å, b = 11.497 Å, c = 12.938 Å
Ba ×8 at 0.0000 0.1408 0.9219; neighbours 7 N at 2.79–2.96 Å
Ba ×8 at 0.5000 0.0564 0.1466; neighbours 7 N at 2.81–3.25 Å
V ×8 at 0.0000 0.2463 0.1667; neighbours 4 N at 1.77–1.86 Å
N ×8 at 0.2500 0.2800 0.2500; neighbours 2 V at 1.86 Å, 4 Ba at 2.82–3.25 Å
N ×8 at 0.5000 0.0955 0.3661; neighbours 1 V at 1.79 Å, 5 Ba at 2.79–2.97 Å
N ×8 at 0.0000 0.3349 0.0548; neighbours 1 V at 1.77 Å, 5 Ba at 2.81–2.96 Å
Volume 109.1 Å³ per formula unit, formation energy -652 kJ/mol

---

### Ba3V3N5
Space group P-1 (No. 2), 22 atoms in the conventional cell
Cell: a = 5.922 Å, b = 7.750 Å, c = 8.778 Å, α = 108.63 °, β = 103.55 °, γ = 98.87 °
Ba ×2 at 0.7760 0.4288 0.5988; neighbours 7 N at 2.67–3.66 Å
Ba ×2 at 0.6525 0.8501 0.8911; neighbours 8 N at 2.83–3.20 Å
Ba ×2 at 0.6707 0.6792 0.2281; neighbours 6 N at 2.61–3.69 Å
V ×2 at 0.9112 0.3185 0.9721; neighbours 4 N at 1.88–1.94 Å, 1 V at 2.69 Å
V ×2 at 0.6843 0.9893 0.5979; neighbours 4 N at 1.91–2.04 Å, 2 V at 2.51–2.64 Å
V ×2 at 0.0804 0.8856 0.6986; neighbours 4 N at 1.88–2.00 Å, 1 V at 2.64 Å
N ×2 at 0.9630 0.1093 0.8057; neighbours 3 V at 1.93–2.00 Å, 4 Ba at 2.65–3.66 Å
N ×2 at 0.7578 0.7502 0.5500; neighbours 2 V at 1.91–1.95 Å, 5 Ba at 2.61–3.60 Å
N ×2 at 0.7809 0.5177 0.9249; neighbours 2 V at 1.88–1.94 Å, 4 Ba at 2.65–2.88 Å
N ×2 at 0.3539 0.9478 0.6142; neighbours 3 V at 1.98–2.04 Å, 3 Ba at 2.78–3.03 Å
N ×2 at 0.1573 0.7720 0.8576; neighbours 2 V at 1.88–1.94 Å, 5 Ba at 2.83–3.69 Å
Volume 179.7 Å³ per formula unit, formation energy -914 kJ/mol